# Relaxed crystal structure (computed, machine-learned potential, ±0.05 eV per atom)

### CsLa3
Space group I4/mmm (No. 139), 8 atoms in the conventional cell
Cell: a = 5.483 Å, c = 10.981 Å
Cs ×2 at 0.5000 0.5000 0.5000; neighbours 14 La at 3.88–5.49 Å, 4 Cs at 5.48 Å
La ×4 at 0.0000 0.5000 0.2500; neighbours 8 La at 3.88 Å, 4 Cs at 3.88 Å
La ×2 at 0.0000 0.0000 0.5000; neighbours 6 Cs at 3.88–5.49 Å, 8 La at 3.88 Å
Volume 165.1 Å³ per formula unit, formation energy 2.04 eV per formula unit